## Crystal structures (calculated, from a machine-learned potential, ±0.03 eV/atom)

### Pb2SeS
Space group R-3m (No. 166), 12 atoms in the conventional cell
Cell: a = 4.237 Å, c = 20.749 Å
Pb ×6 at 0.6667 0.3333 0.5801
Se ×3 at 0.6667 0.3333 0.3333
S ×3 at 0.0000 0.0000 0.5000
Volume 107.5 Å³ per formula unit, formation energy -0.497 eV/atom

---

### Pb4Se3S
Space group P4/mmm (No. 123), 8 atoms in the conventional cell
Cell: a = 4.276 Å, c = 12.086 Å
Pb ×2 at 0.5000 0.5000 0.2551
Pb ×1 at 0.0000 0.0000 0.0000
Pb ×1 at 0.0000 0.0000 0.5000
Se ×2 at 0.0000 0.0000 0.2509
Se ×1 at 0.5000 0.5000 0.0000
S ×1 at 0.5000 0.5000 0.5000
Volume 220.9 Å³ per formula unit, formation energy -0.497 eV/atom

---

### Pb4SeS3
Space group R-3m (No. 166), 24 atoms in the conventional cell
Cell: a = 4.202 Å, c = 41.171 Å
Pb ×6 at 0.3333 0.6667 0.7924
Pb ×6 at 0.6667 0.3333 0.9559
Se ×3 at 0.0000 0.0000 0.0000
S ×6 at 0.0000 0.0000 0.7514
S ×3 at 0.6667 0.3333 0.8333
Volume 209.9 Å³ per formula unit, formation energy -0.495 eV/atom

---

### PbSnS2
Space group R-3m (No. 166), 12 atoms in the conventional cell
Cell: a = 4.120 Å, c = 20.217 Å
Sn ×3 at 0.3333 0.6667 0.1667
Pb ×3 at 0.6667 0.3333 0.3333
S ×6 at 0.6667 0.3333 0.0865
Volume 99.1 Å³ per formula unit, formation energy -0.469 eV/atom